## J3Th in I4/mmm (No. 139): J = Pr, Nd, Pm, Sm, Tb, Tm and Lu (computed, ±0.07 eV per atom)

compound: Pr3Th, Nd3Th, Pm3Th, Sm3Th, Tb3Th, Tm3Th, Lu3Th
a (Å): 5.084, 5.061, 5.041, 5.030, 5.004, 4.959, 4.959
c (Å): 10.163, 10.127, 10.086, 10.049, 9.991, 9.846, 9.771
shortest distance from J (Å): 3.59, 3.58, 3.56, 3.55, 3.54, 3.49, 3.48
formation energy (eV per formula unit): 0.10, 0.09, 0.08, 0.08, 0.07, 0.05, 0.09